Relaxed crystal structures (computed, machine-learned potential, ±3 kJ/mol per atom)

CaCo6O2F10
Space group Cm (No. 8), 38 atoms in the conventional cell
Cell: a = 6.254 Å, b = 6.796 Å, c = 12.166 Å, β = 101.89 °
Ca ×2 at 0.1621 0.0000 0.5322; neighbours 7 F at 2.24–2.44 Å
Co ×2 at 0.9300 0.0000 0.0084; neighbours 1 O at 1.83 Å, 5 F at 1.91–2.27 Å
Co ×2 at 0.1374 0.0000 0.2563; neighbours 1 O at 1.87 Å, 3 F at 1.95–1.98 Å
Co ×2 at 0.9292 0.0000 0.7526; neighbours 4 F at 1.89–1.97 Å
Co ×2 at 0.5156 0.0000 0.1412; neighbours 2 O at 1.90–1.94 Å, 3 F at 2.07–2.21 Å
Co ×2 at 0.4235 0.0000 0.8831; neighbours 1 O at 1.83 Å, 4 F at 2.03–2.08 Å
Co ×2 at 0.6269 0.0000 0.4322; neighbours 1 O at 1.88 Å, 4 F at 2.04–2.27 Å
O ×2 at 0.4435 0.0000 0.2889; neighbours 3 Co at 1.87–1.94 Å
O ×2 at 0.6376 0.0000 0.0106; neighbours 3 Co at 1.83–1.90 Å
F ×4 at 0.5103 0.3040 0.1443; neighbours 3 Co at 1.95–2.10 Å
F ×4 at 0.3777 0.3010 0.8550; neighbours 3 Co at 1.91–2.27 Å
F ×4 at 0.4529 0.1947 0.5064; neighbours 1 Co at 2.04 Å, 2 Ca at 2.32–2.44 Å
F ×2 at 0.2319 0.0000 0.9993; neighbours 3 Co at 1.91–2.21 Å
F ×2 at 0.2288 0.0000 0.7250; neighbours 2 Co at 1.97–2.05 Å, 1 Ca at 2.30 Å
F ×2 at 0.8250 0.0000 0.5949; neighbours 2 Co at 1.89–2.11 Å, 1 Ca at 2.39 Å
F ×2 at 0.9373 0.0000 0.3632; neighbours 2 Co at 1.98–2.27 Å, 1 Ca at 2.24 Å
Volume 253.0 Å³ per formula unit, formation energy -3951 kJ/mol

Pb13N4O26
Space group P-1 (No. 2), 43 atoms in the conventional cell
Cell: a = 9.510 Å, b = 9.664 Å, c = 10.161 Å, α = 115.67 °, β = 95.95 °, γ = 114.35 °
Pb ×2 at 0.1282 0.0027 0.3791; neighbours 5 O at 2.24–2.82 Å
Pb ×2 at 0.3690 0.2081 0.7856; neighbours 5 O at 2.29–2.96 Å
Pb ×2 at 0.5841 0.4375 0.5965; neighbours 6 O at 2.06–2.94 Å
Pb ×1 at 0.5000 0.0000 0.5000; neighbours 6 O at 2.14–2.18 Å
Pb ×2 at 0.4936 0.1545 0.2089; neighbours 6 O at 2.22–3.05 Å
Pb ×2 at 0.0859 0.7015 0.5099; neighbours 6 O at 2.25–2.95 Å
Pb ×2 at 0.7975 0.3778 0.8670; neighbours 5 O at 2.19–2.94 Å
N ×2 at 0.8832 0.2175 0.1230; neighbours 3 O at 1.24–1.27 Å
N ×2 at 0.7598 0.5400 0.2247; neighbours 3 O at 1.25 Å
O ×2 at 0.6941 0.3397 0.4383; neighbours 3 Pb at 2.10–2.33 Å
O ×2 at 0.2408 0.7974 0.3816; neighbours 4 Pb at 2.17–2.62 Å
O ×2 at 0.5194 0.0699 0.7383; neighbours 4 Pb at 2.18–2.64 Å
O ×2 at 0.4059 0.1774 0.5530; neighbours 4 Pb at 2.14–2.39 Å
O ×2 at 0.7208 0.6035 0.3405; neighbours 1 N at 1.25 Å, 2 Pb at 2.94–2.96 Å
O ×2 at 0.8951 0.6348 0.2198; neighbours 1 N at 1.26 Å, 2 Pb at 2.82–2.95 Å
O ×2 at 0.6654 0.3832 0.1129; neighbours 1 N at 1.25 Å, 2 Pb at 2.78–2.90 Å
O ×2 at 0.3921 0.3234 0.3733; neighbours 3 Pb at 2.10–2.38 Å
O ×2 at 0.1176 0.9807 0.5893; neighbours 4 Pb at 2.24–2.45 Å
O ×2 at 0.6474 0.4825 0.8177; neighbours 3 Pb at 2.06–2.73 Å
O ×2 at 0.1391 0.8503 0.0178; neighbours 1 N at 1.24 Å, 1 Pb at 3.05 Å
O ×2 at 0.2124 0.8703 0.8285; neighbours 1 N at 1.27 Å, 2 Pb at 2.75–2.95 Å
O ×2 at 0.0006 0.6267 0.7808; neighbours 1 N at 1.25 Å, 2 Pb at 2.94 Å
Volume 720.1 Å³ per formula unit, formation energy -3346 kJ/mol